Relaxed crystal structure (calculated, machine-learned potential, ±0.03 eV/atom)

### MgCuYW2O8
Space group P1 (No. 1), 13 atoms in the conventional cell
Cell: a = 5.056 Å, b = 5.949 Å, c = 6.030 Å, α = 74.14 °, β = 87.01 °, γ = 65.83 °
Y ×1 at 0.5560 0.0573 0.2855
Mg ×1 at 0.2618 0.6471 0.1576
Cu ×1 at 0.0102 0.1166 0.7378
W ×1 at 0.2472 0.5926 0.6502
W ×1 at 0.8024 0.5812 0.9063
O ×1 at 0.2859 0.8372 0.3693
O ×1 at 0.2684 0.3749 0.4866
O ×1 at 0.3449 0.7956 0.8369
O ×1 at 0.2240 0.3790 0.9874
O ×1 at 0.8158 0.8110 0.0645
O ×1 at 0.6928 0.3819 0.1668
O ×1 at 0.8400 0.8388 0.6115
O ×1 at 0.6921 0.4286 0.7069
Volume 158.8 Å³ per formula unit, formation energy -2.396 eV/atom